## LiZnP polymorphs (computed, from a machine-learned potential, ±1.9 kJ/mol)

A) F-43m, 46.7 Å³ per formula unit, energy above the lowest 0.0 kJ/mol; a = 5.718 Å
   Li (0.250, 0.250, 0.750): 4 P at 2.48 Å, 6 Zn at 2.86 Å
   Zn (0.250, 0.750, 0.750): 4 P at 2.48 Å, 6 Li at 2.86 Å
   P (0.000, 0.000, 0.500): 4 Li at 2.48 Å, 4 Zn at 2.48 Å
B) F-43m, 43.6 Å³ per formula unit, energy above the lowest 142.4 kJ/mol; a = 5.587 Å
   Li (0.750, 0.750, 0.250): 4 P at 2.42 Å, 4 Zn at 2.42 Å
   Zn (0.500, 0.000, 0.000): 4 Li at 2.42 Å, 6 P at 2.79 Å
   P (0.000, 0.500, 0.500): 4 Li at 2.42 Å, 6 Zn at 2.79 Å
C) F-43m, 45.8 Å³ per formula unit, energy above the lowest 46.0 kJ/mol; a = 5.680 Å
   Li (0.000, 0.500, 0.000): 4 Zn at 2.46 Å, 6 P at 2.84 Å
   Zn (0.250, 0.250, 0.750): 4 P at 2.46 Å, 4 Li at 2.46 Å
   P (0.000, 0.000, 0.000): 4 Zn at 2.46 Å, 6 Li at 2.84 Å